# Crystal structures (computed, from a machine-learned potential, ±1.2 kcal/mol per atom)

Ba2ZnTl
Space group Fm-3m (No. 225), 16 atoms in the conventional cell
Cell: a = 8.259 Å
Ba ×8 at 0.2500 0.7500 0.2500
Tl ×4 at 0.5000 0.0000 0.5000
Zn ×4 at 0.5000 0.5000 0.5000
Volume 140.8 Å³ per formula unit, formation energy -34 kcal/mol
Same arrangement of atoms: Y2AuPb, Er2AgTl, LiSm2Ir, Nd2AgIn

---

Ba2MgCo2O6
Space group Cm (No. 8), 22 atoms in the conventional cell
Cell: a = 10.033 Å, b = 5.586 Å, c = 5.130 Å, β = 106.18 °
Ba ×2 at 0.1054 0.5000 0.0757
Ba ×2 at 0.3426 0.0000 0.4573
Mg ×2 at 0.2467 0.5000 0.6739
Co ×2 at 0.0059 0.0000 0.7259
Co ×2 at 0.4932 0.5000 0.2196
O ×4 at 0.4046 0.7103 0.9173
O ×2 at 0.3491 0.5000 0.4055
O ×2 at 0.1382 0.0000 0.0572
O ×4 at 0.0879 0.2374 0.5250
Volume 138.1 Å³ per formula unit, formation energy -533 kcal/mol

---

ZnNiO2
Space group P-1 (No. 2), 16 atoms in the conventional cell
Cell: a = 2.883 Å, b = 8.210 Å, c = 8.401 Å, α = 104.12 °, β = 90.09 °, γ = 100.02 °
Zn ×2 at 0.1382 0.7789 0.5585
Zn ×2 at 0.1699 0.8369 0.1913
Ni ×2 at 0.4920 0.4825 0.7035
Ni ×2 at 0.1852 0.8706 0.8677
O ×2 at 0.9334 0.3671 0.2783
O ×2 at 0.3172 0.1356 0.9604
O ×2 at 0.9120 0.3213 0.6735
O ×2 at 0.7078 0.9182 0.6879
Volume 47.4 Å³ per formula unit, formation energy -124 kcal/mol

---

Li24Cr7Ti5O36
Space group P1 (No. 1), 72 atoms in the conventional cell
Cell: a = 4.971 Å, b = 9.613 Å, c = 13.142 Å, α = 80.57 °, β = 79.38 °, γ = 85.26 °
Li: neighbours 6 O at 1.96–2.27 Å
Ti: neighbours 6 O at 1.89–2.04 Å
Cr: neighbours 6 O at 1.82–1.99 Å
O: neighbours 1 to 2 Cr at 1.82–1.99 Å, 0 to 1 Ti at 1.89–2.04 Å, 4 Li at 1.96–2.27 Å
Volume 608.0 Å³ per formula unit, formation energy -4155 kcal/mol